Crystal structures (calculated, ±1.5 kcal/mol per atom)

Rb2LiSn4
Space group P-1 (No. 2), 56 atoms in the conventional cell
Cell: a = 9.593 Å, b = 14.653 Å, c = 14.779 Å, α = 97.60 °, β = 103.40 °, γ = 102.23 °
Rb ×2 at 0.6597 0.4652 0.9359; neighbours 8 Sn at 3.78–4.44 Å, 1 Li at 4.12 Å, 5 Rb at 4.19–4.71 Å
Rb ×2 at 0.8411 0.0405 0.0664; neighbours 8 Sn at 3.71–4.26 Å, 5 Rb at 4.09–4.55 Å, 1 Li at 4.12 Å
Rb ×2 at 0.0343 0.6502 0.8859; neighbours 7 Sn at 3.58–4.46 Å, 2 Li at 4.02–4.12 Å, 5 Rb at 4.26–5.13 Å
Rb ×2 at 0.3970 0.0919 0.5664; neighbours 8 Sn at 3.69–4.35 Å, 5 Rb at 4.11–4.70 Å, 1 Li at 4.12 Å
Rb ×2 at 0.9846 0.8832 0.6124; neighbours 7 Sn at 3.54–4.17 Å, 2 Li at 3.90–4.10 Å, 5 Rb at 4.07–5.09 Å
Rb ×2 at 0.5062 0.1307 0.8709; neighbours 7 Sn at 3.52–4.36 Å, 2 Li at 3.97–4.07 Å, 5 Rb at 4.09–5.13 Å
Rb ×2 at 0.8965 0.5941 0.5641; neighbours 8 Sn at 3.79–4.24 Å, 5 Rb at 4.07–4.54 Å, 1 Li at 4.13 Å
Rb ×2 at 0.5375 0.3976 0.6262; neighbours 7 Sn at 3.61–4.36 Å, 2 Li at 3.96–4.17 Å, 5 Rb at 4.30–5.11 Å
Li ×2 at 0.7049 0.2472 0.4554; neighbours 6 Sn at 2.89–3.11 Å, 4 Rb at 3.96–4.13 Å
Li ×2 at 0.2022 0.9530 0.2513; neighbours 6 Sn at 2.87–3.07 Å, 2 Rb at 3.90–3.97 Å
Li ×2 at 0.7088 0.7537 0.9547; neighbours 6 Sn at 2.88–3.12 Å, 4 Rb at 4.02–4.12 Å
Li ×2 at 0.2119 0.4576 0.7513; neighbours 6 Sn at 2.88–3.07 Å, 2 Rb at 4.12–4.17 Å
Sn ×2 at 0.0813 0.6461 0.3596; neighbours 2 Li at 2.88–3.01 Å, 4 Sn at 2.96–3.05 Å, 3 Rb at 3.81–3.92 Å
Sn ×2 at 0.8660 0.1402 0.5983; neighbours 2 Li at 2.89–3.11 Å, 4 Sn at 3.00–3.03 Å, 4 Rb at 3.72–4.31 Å
Sn ×2 at 0.4940 0.9042 0.6936; neighbours 2 Li at 2.89–3.07 Å, 4 Sn at 2.96–3.03 Å, 3 Rb at 3.69–4.21 Å
Sn ×2 at 0.2381 0.1469 0.1955; neighbours 2 Li at 2.89–3.04 Å, 4 Sn at 2.98–3.03 Å, 4 Rb at 3.73–4.46 Å
Sn ×2 at 0.2573 0.7642 0.2570; neighbours 1 Li at 2.93 Å, 4 Sn at 2.94–3.04 Å, 4 Rb at 3.52–4.44 Å
Sn ×2 at 0.4952 0.1323 0.1127; neighbours 1 Li at 2.92 Å, 4 Sn at 2.95–3.03 Å, 4 Rb at 3.60–4.00 Å
Sn ×2 at 0.7437 0.6891 0.1402; neighbours 2 Li at 2.89–2.99 Å, 4 Sn at 2.97–3.03 Å, 3 Rb at 3.87–3.96 Å
Sn ×2 at 0.8871 0.8863 0.2453; neighbours 1 Li at 2.95 Å, 4 Sn at 2.95–3.03 Å, 4 Rb at 3.54–4.35 Å
Sn ×2 at 0.3501 0.6010 0.6434; neighbours 2 Li at 2.89–3.07 Å, 4 Sn at 2.99–3.03 Å, 4 Rb at 3.80–4.36 Å
Sn ×2 at 0.7552 0.2381 0.2694; neighbours 1 Li at 2.89 Å, 4 Sn at 2.95–3.03 Å, 4 Rb at 3.62–4.23 Å
Sn ×2 at 0.0192 0.8008 0.1008; neighbours 2 Li at 2.87–3.12 Å, 4 Sn at 2.99–3.04 Å, 4 Rb at 3.67–4.36 Å
Sn ×2 at 0.3413 0.3610 0.2320; neighbours 1 Li at 2.91 Å, 4 Sn at 2.95–3.02 Å, 4 Rb at 3.58–4.24 Å
Sn ×2 at 0.6045 0.7426 0.6105; neighbours 1 Li at 2.94 Å, 4 Sn at 2.95–3.03 Å, 4 Rb at 3.61–4.02 Å
Sn ×2 at 0.9924 0.3937 0.8562; neighbours 4 Sn at 2.94–3.05 Å, 1 Li at 2.96 Å, 4 Rb at 3.65–4.01 Å
Sn ×2 at 0.8255 0.7354 0.3550; neighbours 4 Sn at 2.95–3.03 Å, 1 Li at 2.96 Å, 4 Rb at 3.70–3.95 Å
Sn ×2 at 0.5908 0.3478 0.1450; neighbours 2 Li at 2.88–3.05 Å, 4 Sn at 2.99–3.03 Å, 3 Rb at 3.72–4.13 Å
Volume 242.4 Å³ per formula unit, formation energy -49 kcal/mol

---

ThScFe6
Space group R3m (No. 160), 72 atoms in the conventional cell
Cell: a = 5.074 Å, c = 48.796 Å
Th ×3 at 0.0000 0.0000 0.4285; neighbours 12 Fe at 2.94–3.03 Å, 3 Sc at 3.18 Å, 7 Th at 3.61–5.07 Å
Th ×3 at 0.3333 0.6667 0.6655; neighbours 18 Fe at 2.93–3.26 Å, 2 Sc at 3.46 Å, 6 Th at 5.07 Å
Th ×3 at 0.0000 0.0000 0.5024; neighbours 18 Fe at 2.93–3.31 Å, 1 Sc at 3.42 Å, 7 Th at 3.61–5.07 Å
Sc ×3 at 0.0000 0.0000 0.5726; neighbours 12 Fe at 2.89–2.98 Å, 3 Sc at 3.12 Å, 1 Th at 3.42 Å
Sc ×3 at 0.6667 0.3333 0.4030; neighbours 12 Fe at 2.90–3.10 Å, 4 Th at 3.18–3.46 Å
Sc ×3 at 0.3333 0.6667 0.5947; neighbours 12 Fe at 2.90–2.98 Å, 3 Sc at 3.12 Å, 1 Th at 3.46 Å
Fe ×9 at 0.4992 0.9984 0.5432; neighbours 7 Fe at 2.45–2.55 Å, 3 Sc at 2.90 Å, 2 Th at 3.23 Å
Fe ×9 at 0.1668 0.3335 0.3742; neighbours 7 Fe at 2.50–2.54 Å, 2 Sc at 2.90 Å, 3 Th at 3.03–3.26 Å
Fe ×9 at 0.8341 0.6682 0.6237; neighbours 7 Fe at 2.45–2.55 Å, 3 Sc at 2.89–2.91 Å, 2 Th at 3.25 Å
Fe ×9 at 0.5003 0.0006 0.4590; neighbours 7 Fe at 2.51–2.57 Å, 4 Th at 2.94–3.31 Å, 1 Sc at 3.10 Å
Fe ×3 at 0.0000 0.0000 0.6655; neighbours 9 Fe at 2.51–2.93 Å, 3 Th at 2.93 Å
Fe ×3 at 0.6667 0.3333 0.5008; neighbours 9 Fe at 2.51–2.93 Å, 3 Th at 2.93 Å
Fe ×3 at 0.3333 0.6667 0.5013; neighbours 9 Fe at 2.51–2.93 Å, 3 Th at 2.93 Å
Fe ×3 at 0.6667 0.3333 0.6660; neighbours 9 Fe at 2.50–2.93 Å, 3 Th at 2.93 Å
Fe ×3 at 0.6667 0.3333 0.5835; neighbours 6 Fe at 2.45 Å, 6 Sc at 2.98 Å
Fe ×3 at 0.3333 0.6667 0.4159; neighbours 6 Fe at 2.51–2.57 Å, 3 Th at 2.99 Å, 3 Sc at 3.00 Å
Volume 120.9 Å³ per formula unit, formation energy -18 kcal/mol
Same arrangement of atoms: LuThFe6, DyThFe6

---

Tb11S16
Space group P2_12_12 (No. 18), 54 atoms in the conventional cell
Cell: a = 8.283 Å, b = 16.593 Å, c = 8.255 Å
Tb ×4 at 0.8649 0.8803 0.7612; neighbours 8 S at 2.73–3.16 Å
Tb ×4 at 0.2532 0.8170 0.9988; neighbours 8 S at 2.75–3.07 Å
Tb ×4 at 0.6226 0.8775 0.2383; neighbours 8 S at 2.72–3.13 Å
Tb ×4 at 0.2577 0.9384 0.5206; neighbours 8 S at 2.72–3.12 Å
Tb ×2 at 0.0000 0.0000 0.1375; neighbours 8 S at 2.74–2.95 Å
Tb ×4 at 0.9947 0.2491 0.3782; neighbours 8 S at 2.74–2.96 Å
S ×4 at 0.1843 0.7841 0.6794; neighbours 6 Tb at 2.75–3.16 Å
S ×4 at 0.5757 0.8319 0.9248; neighbours 5 Tb at 2.72–2.94 Å
S ×4 at 0.9364 0.9104 0.4394; neighbours 6 Tb at 2.75–3.13 Å
S ×4 at 0.9272 0.8415 0.0794; neighbours 6 Tb at 2.74–3.07 Å
S ×4 at 0.5781 0.9074 0.5618; neighbours 5 Tb at 2.72–2.92 Å
S ×4 at 0.3274 0.7826 0.3201; neighbours 6 Tb at 2.76–3.12 Å
S ×4 at 0.6841 0.0381 0.1984; neighbours 5 Tb at 2.73–2.96 Å
S ×4 at 0.1729 0.9605 0.8357; neighbours 5 Tb at 2.72–2.95 Å
Volume 567.2 Å³ per formula unit, formation energy -1488 kcal/mol

---

H7SIO10
Space group P-1 (No. 2), 38 atoms in the conventional cell
Cell: a = 5.690 Å, b = 5.860 Å, c = 12.116 Å, α = 86.52 °, β = 85.71 °, γ = 73.61 °
H ×2 at 0.0470 0.2458 0.1439; neighbours 1 O at 0.99 Å
H ×2 at 0.0432 0.3045 0.3662; neighbours 1 O at 1.00 Å
H ×2 at 0.1406 0.1766 0.6458; neighbours 1 O at 1.00 Å
H ×2 at 0.2769 0.6856 0.0988; neighbours 1 O at 0.98 Å
H ×2 at 0.3457 0.0683 0.8920; neighbours 1 O at 0.98 Å
H ×2 at 0.5087 0.3165 0.3574; neighbours 1 O at 0.98 Å
H ×2 at 0.4211 0.7853 0.4476; neighbours 1 O at 1.00 Å
S ×2 at 0.3609 0.4367 0.7441; neighbours 4 O at 1.44–1.55 Å
I ×1 at 0.0000 0.0000 0.0000; neighbours 6 O at 1.87 Å
I ×1 at 0.0000 0.0000 0.5000; neighbours 6 O at 1.86–1.88 Å
O ×2 at 0.1640 0.1377 0.0930; neighbours 1 H at 0.99 Å, 1 I at 1.87 Å
O ×2 at 0.1316 0.2366 0.4340; neighbours 1 H at 1.00 Å, 1 I at 1.87 Å
O ×2 at 0.0067 0.8812 0.3608; neighbours 1 H at 1.00 Å, 1 I at 1.86 Å
O ×2 at 0.1133 0.7015 0.0723; neighbours 1 H at 0.98 Å, 1 I at 1.87 Å
O ×2 at 0.1144 0.5984 0.7454; neighbours 1 S at 1.45 Å
O ×2 at 0.3878 0.2588 0.6601; neighbours 1 S at 1.47 Å
O ×2 at 0.4538 0.4181 0.2917; neighbours 1 H at 0.98 Å, 1 S at 1.55 Å
O ×2 at 0.3221 0.8087 0.5198; neighbours 1 H at 1.00 Å, 1 I at 1.88 Å
O ×2 at 0.4350 0.3322 0.8509; neighbours 1 S at 1.44 Å
O ×2 at 0.2855 0.9267 0.9063; neighbours 1 H at 0.98 Å, 1 I at 1.87 Å
Volume 193.1 Å³ per formula unit, formation energy -412 kcal/mol